# Relaxed crystal structures (calculated, machine-learned potential, ±5 kJ/mol per atom)

### SrTa2H2O7
Space group I4/mmm (No. 139), 24 atoms in the conventional cell
Cell: a = 3.928 Å, c = 18.858 Å
Sr ×2 at 0.0000 0.0000 0.0000
Ta ×4 at 0.5000 0.5000 0.1089
H ×4 at 0.5000 0.5000 0.2585
O ×2 at 0.0000 0.0000 0.5000
O ×4 at 0.0000 0.0000 0.2921
O ×8 at 0.0000 0.5000 0.4029
Volume 145.5 Å³ per formula unit, formation energy -3088 kJ/mol

---

### SrH2TeO4
Space group P2_1/c (No. 14), 32 atoms in the conventional cell
Cell: a = 7.732 Å, b = 7.133 Å, c = 8.290 Å, β = 107.26 °
Sr ×4 at 0.3982 0.6404 0.6630
Te ×4 at 0.7860 0.8249 0.5066
H ×4 at 0.1942 0.5547 0.2927
H ×4 at 0.0107 0.5810 0.3343
O ×4 at 0.5674 0.6943 0.4492
O ×4 at 0.6966 0.0215 0.3562
O ×4 at 0.7790 0.9219 0.7126
O ×4 at 0.1426 0.5816 0.3857
Volume 109.2 Å³ per formula unit, formation energy -1397 kJ/mol

---

### SrV2H8O10
Space group C2/c (No. 15), 168 atoms in the conventional cell
Cell: a = 20.074 Å, b = 7.099 Å, c = 14.578 Å, β = 122.95 °
Sr ×8 at 0.3053 0.9799 0.5385
V ×8 at 0.5733 0.5024 0.3673
V ×8 at 0.5736 0.4906 0.1171
H ×8 at 0.4381 0.8188 0.7681
H ×8 at 0.4576 0.0317 0.7875
H ×8 at 0.7045 0.2674 0.2875
H ×8 at 0.7918 0.2037 0.3551
H ×8 at 0.0939 0.4094 0.5534
H ×8 at 0.0933 0.6243 0.5613
H ×8 at 0.2992 0.2761 0.6855
H ×8 at 0.2113 0.2143 0.6225
O ×8 at 0.5421 0.4719 0.4695
O ×8 at 0.5436 0.4469 0.2197
O ×8 at 0.6556 0.3751 0.4315
O ×8 at 0.5980 0.7238 0.3819
O ×8 at 0.6333 0.3089 0.1450
O ×8 at 0.6267 0.6846 0.1703
O ×8 at 0.4183 0.9429 0.7375
O ×8 at 0.7479 0.2390 0.3619
O ×8 at 0.0911 0.5236 0.5147
O ×8 at 0.2539 0.2475 0.6120
Volume 217.9 Å³ per formula unit, formation energy -3663 kJ/mol

---

### SrZnH6O5
Space group P-1 (No. 2), 26 atoms in the conventional cell
Cell: a = 6.175 Å, b = 6.297 Å, c = 7.672 Å, α = 90.60 °, β = 112.83 °, γ = 108.38 °
Sr ×2 at 0.6916 0.4093 0.2481
Zn ×2 at 0.6337 0.2398 0.7289
H ×2 at 0.8042 0.9383 0.8172
H ×2 at 0.8617 0.6031 0.9444
H ×2 at 0.8878 0.1963 0.5713
H ×2 at 0.7955 0.8097 0.5335
H ×2 at 0.8311 0.9853 0.2787
H ×2 at 0.8027 0.0434 0.0709
O ×2 at 0.6698 0.9663 0.8374
O ×2 at 0.7096 0.4855 0.9306
O ×2 at 0.8436 0.3258 0.5903
O ×2 at 0.7175 0.7861 0.3959
O ×2 at 0.8930 0.1058 0.2101
Volume 129.0 Å³ per formula unit, formation energy -2008 kJ/mol

---

### Sr2ZnH6O6
Space group P2_1/c (No. 14), 30 atoms in the conventional cell
Cell: a = 6.920 Å, b = 5.974 Å, c = 8.402 Å, β = 113.26 °
Sr ×4 at 0.1770 0.5301 0.3740
Zn ×2 at 0.5000 0.5000 0.0000
H ×4 at 0.7661 0.7842 0.3704
H ×4 at 0.8491 0.8424 0.4463
H ×4 at 0.5860 0.2038 0.8422
O ×4 at 0.1690 0.6594 0.6739
O ×4 at 0.5175 0.7116 0.6053
O ×4 at 0.8228 0.0538 0.6592
Volume 159.6 Å³ per formula unit, formation energy -1776 kJ/mol

---

### Ta2H4O7
Space group Fd-3m (No. 227), 104 atoms in the conventional cell, origin choice 2
Cell: a = 10.258 Å
Ta ×16 at 0.5000 0.7500 0.7500
H ×32 at 0.4328 0.8172 0.3172
O ×48 at 0.3750 0.8750 0.6766
O ×8 at 0.3750 0.8750 0.3750
Volume 134.9 Å³ per formula unit, formation energy -2031 kJ/mol

---

### Ta2H4O7
Space group Cc (No. 9), 52 atoms in the conventional cell
Cell: a = 10.111 Å, b = 10.754 Å, c = 7.404 Å, β = 133.05 °
Ta ×4 at 0.1655 0.7390 0.3088
Ta ×4 at 0.8956 0.4908 0.2741
H ×4 at 0.5823 0.6067 0.9947
H ×4 at 0.1899 0.6412 0.0091
H ×4 at 0.8341 0.2577 0.9533
H ×4 at 0.2301 0.6524 0.7601
O ×4 at 0.0783 0.6229 0.3990
O ×4 at 0.7249 0.6269 0.6899
O ×4 at 0.9065 0.8020 0.0568
O ×4 at 0.9035 0.4438 0.0389
O ×4 at 0.6959 0.6242 0.0402
O ×4 at 0.1084 0.6265 0.0395
O ×4 at 0.3099 0.6690 0.9361
Volume 147.1 Å³ per formula unit, formation energy -2666 kJ/mol

### TaHO3
Space group Cc (No. 9), 40 atoms in the conventional cell
Cell: a = 10.190 Å, b = 10.818 Å, c = 7.430 Å, β = 133.28 °
Ta ×4 at 0.8630 0.7617 0.7262
Ta ×4 at 0.6365 0.5116 0.7728
H ×4 at 0.8261 0.8740 0.0014
H ×4 at 0.4255 0.8759 0.0018
O ×4 at 0.9198 0.8749 0.9997
O ×4 at 0.6200 0.1985 0.9902
O ×4 at 0.3016 0.8704 0.3527
O ×4 at 0.9487 0.8796 0.6470
O ×4 at 0.6289 0.4485 0.5085
O ×4 at 0.3300 0.8751 0.9998
Volume 74.5 Å³ per formula unit, formation energy -1149 kJ/mol

### TbHO2
Space group P2_1/m (No. 11), 8 atoms in the conventional cell
Cell: a = 4.299 Å, b = 3.660 Å, c = 6.007 Å, β = 108.75 °
Tb ×2 at 0.6676 0.7500 0.3096
H ×2 at 0.9818 0.2500 0.0778
O ×2 at 0.7657 0.2500 0.5497
O ×2 at 0.7523 0.2500 0.0624
Volume 44.8 Å³ per formula unit, formation energy -1112 kJ/mol

### H6TeO6
Space group Fmm2 (No. 42), 52 atoms in the conventional cell
Cell: a = 7.576 Å, b = 8.716 Å, c = 7.353 Å
Te ×4 at 0.5000 0.5000 0.9773
H ×8 at 0.5000 0.2431 0.1158
H ×8 at 0.6784 0.5000 0.6038
H ×8 at 0.6089 0.0000 0.8377
O ×4 at 0.5000 0.5000 0.7306
O ×8 at 0.5000 0.2826 0.9926
O ×8 at 0.7476 0.5000 0.4888
O ×4 at 0.5000 0.0000 0.7574
Volume 121.4 Å³ per formula unit, formation energy -1253 kJ/mol